## Relaxed crystal structures (computed, ±0.05 eV per atom)

Mg14TiW
Space group Amm2 (No. 38), 32 atoms in the conventional cell
Cell: a = 10.059 Å, b = 6.067 Å, c = 11.019 Å
Mg ×2 at 0.0000 0.5000 0.6662; neighbours 12 Mg at 3.03–3.20 Å
Mg ×2 at 0.0000 0.0000 0.6686; neighbours 12 Mg at 3.03–3.18 Å
Mg ×4 at 0.5000 0.7524 0.4210; neighbours 8 Mg at 2.98–3.09 Å, 2 Ti at 3.13–3.16 Å, 2 W at 3.13–3.16 Å
Mg ×4 at 0.0000 0.7491 0.4188; neighbours 12 Mg at 3.02–3.22 Å
Mg ×8 at 0.2639 0.7540 0.5849; neighbours 1 W at 2.97 Å, 10 Mg at 2.98–3.25 Å, 1 Ti at 2.99 Å
Mg ×4 at 0.2521 0.0000 0.3259; neighbours 1 Ti at 3.02 Å, 11 Mg at 3.04–3.22 Å
Mg ×4 at 0.2623 0.5000 0.3247; neighbours 1 W at 2.92 Å, 11 Mg at 3.03–3.25 Å
Ti ×2 at 0.5000 0.5000 0.6721; neighbours 10 Mg at 2.99–3.16 Å, 2 W at 3.03 Å
W ×2 at 0.5000 0.0000 0.6730; neighbours 10 Mg at 2.92–3.16 Å, 2 Ti at 3.03 Å
Volume 336.2 Å³ per formula unit, formation energy 2.74 eV per formula unit

Mg14YTi
Space group Amm2 (No. 38), 32 atoms in the conventional cell
Cell: a = 10.284 Å, b = 6.353 Å, c = 11.280 Å
Y ×2 at 0.5000 0.5000 0.6746; neighbours 2 Ti at 3.18 Å, 10 Mg at 3.20–3.25 Å
Mg ×2 at 0.0000 0.5000 0.6665; neighbours 12 Mg at 3.14–3.25 Å
Mg ×2 at 0.0000 0.0000 0.6676; neighbours 12 Mg at 3.16–3.25 Å
Mg ×4 at 0.5000 0.7513 0.4231; neighbours 2 Ti at 3.11–3.37 Å, 8 Mg at 3.13–3.24 Å, 2 Y at 3.22–3.25 Å
Mg ×4 at 0.0000 0.7466 0.4169; neighbours 12 Mg at 3.12–3.28 Å
Mg ×8 at 0.2497 0.7534 0.5826; neighbours 10 Mg at 3.13–3.32 Å, 1 Ti at 3.14 Å, 1 Y at 3.21 Å
Mg ×4 at 0.2432 0.0000 0.3345; neighbours 11 Mg at 3.12–3.27 Å, 1 Y at 3.20 Å
Mg ×4 at 0.2615 0.5000 0.3255; neighbours 1 Ti at 3.08 Å, 11 Mg at 3.13–3.32 Å
Ti ×2 at 0.5000 0.0000 0.6602; neighbours 10 Mg at 3.08–3.37 Å, 2 Y at 3.18 Å
Volume 368.5 Å³ per formula unit, formation energy 0.75 eV per formula unit